## Crystal structure (calculated, machine-learned potential, ±0.05 eV/atom)

Zr5Sb4
Space group P6_3/mcm (No. 193), 18 atoms in the conventional cell
Cell: a = 8.715 Å, c = 5.922 Å
Zr ×6 at 0.2809 0.2809 0.7500; neighbours 7 Sb at 2.86–3.11 Å, 10 Zr at 3.49–4.24 Å
Zr ×4 at 0.3333 0.6667 0.5000; neighbours 8 Zr at 2.96–3.49 Å, 6 Sb at 3.08 Å
Sb ×2 at 0.0000 0.0000 0.5000; neighbours 6 Zr at 2.86 Å, 2 Sb at 2.96 Å
Sb ×6 at 0.6114 0.6114 0.7500; neighbours 9 Zr at 2.88–3.11 Å
Volume 194.8 Å³ per formula unit, formation energy -0.840 eV/atom
Same arrangement of atoms: Tm5In4, Zr5Sn4, Th5Pb4, Ti5Ga4